Relaxed crystal structures (calculated, from a machine-learned potential, ±5 kJ/mol per atom)

### Er2CuSi3
Space group Imm2 (No. 44), 12 atoms in the conventional cell
Cell: a = 3.891 Å, b = 4.025 Å, c = 13.758 Å
Er ×2; neighbours 8 Si at 2.97–3.05 Å, 4 Cu at 3.06 Å, 8 Er at 3.87–4.07 Å
Er ×2; neighbours 10 Si at 2.99–3.09 Å, 2 Cu at 3.01 Å, 8 Er at 3.87–4.07 Å
Cu ×2; neighbours 3 Si at 2.25–2.27 Å, 6 Er at 3.01–3.06 Å
Si ×2; neighbours 2 Cu at 2.27 Å, 1 Si at 2.30 Å, 6 Er at 3.00–3.07 Å
Si ×2; neighbours 1 Cu at 2.25 Å, 2 Si at 2.33 Å, 6 Er at 2.97–3.09 Å
Si ×2; neighbours 3 Si at 2.30–2.33 Å, 6 Er at 2.99–3.05 Å
Volume 107.7 Å³ per formula unit, formation energy -419 kJ/mol

---

### ErCuSi
Space group P-6m2 (No. 187), 3 atoms in the conventional cell
Cell: a = 4.113 Å, c = 3.633 Å
Er ×1; neighbours 6 Si at 2.99 Å, 6 Cu at 2.99 Å, 8 Er at 3.63–4.11 Å
Cu ×1; neighbours 3 Si at 2.37 Å, 6 Er at 2.99 Å
Si ×1; neighbours 3 Cu at 2.37 Å, 6 Er at 2.99 Å
Volume 53.2 Å³ per formula unit, formation energy -194 kJ/mol

---

### ErCuSi
Space group P6_3/mmc (No. 194), 6 atoms in the conventional cell
Cell: a = 4.122 Å, c = 7.277 Å
Er ×2; neighbours 6 Cu at 3.00 Å, 6 Si at 3.00 Å, 8 Er at 3.64–4.12 Å
Cu ×2; neighbours 3 Si at 2.38 Å, 6 Er at 3.00 Å
Si ×2; neighbours 3 Cu at 2.38 Å, 6 Er at 3.00 Å
Volume 53.5 Å³ per formula unit, formation energy -207 kJ/mol

---

### Er3Cu4Sn4
Space group Immm (No. 71), 22 atoms in the conventional cell
Cell: a = 4.385 Å, b = 6.875 Å, c = 14.461 Å
Er ×2; neighbours 6 Sn at 3.00–3.12 Å, 8 Cu at 3.56 Å, 6 Er at 3.93–4.38 Å
Er ×4; neighbours 6 Cu at 3.11–3.14 Å, 8 Sn at 3.11–3.65 Å, 5 Er at 3.80–4.38 Å
Cu ×8; neighbours 4 Sn at 2.59–2.69 Å, 3 Cu at 2.61–3.27 Å, 5 Er at 3.11–3.56 Å
Sn ×4; neighbours 6 Cu at 2.63–2.69 Å, 5 Er at 3.11–3.65 Å
Sn ×4; neighbours 2 Cu at 2.59 Å, 1 Sn at 2.78 Å, 6 Er at 3.00–3.22 Å
Volume 218.0 Å³ per formula unit, formation energy -664 kJ/mol

---

Relaxed crystal structure (±0.05 eV/atom)

ErCu5Sn
Space group Pnma (No. 62), 28 atoms in the conventional cell
Cell: a = 8.137 Å, b = 4.941 Å, c = 10.478 Å
Er ×4 at 0.7510 0.7500 0.5619; neighbours 15 Cu at 2.85–3.39 Å, 4 Sn at 3.25–3.38 Å
Cu ×4 at 0.8173 0.7500 0.2423; neighbours 7 Cu at 2.47–2.58 Å, 2 Sn at 2.78 Å, 3 Er at 3.16–3.39 Å
Cu ×8 at 0.5704 0.4984 0.3116; neighbours 7 Cu at 2.45–2.55 Å, 2 Sn at 2.72–2.75 Å, 3 Er at 3.18–3.25 Å
Cu ×4 at 0.9161 0.7500 0.0167; neighbours 8 Cu at 2.48–3.03 Å, 1 Sn at 2.80 Å, 3 Er at 2.85 Å
Cu ×4 at 0.5588 0.7500 0.0996; neighbours 5 Cu at 2.55–3.03 Å, 3 Sn at 2.59–2.97 Å, 3 Er at 2.94–3.02 Å
Sn ×4 at 0.6372 0.7500 0.8597; neighbours 10 Cu at 2.59–2.97 Å, 4 Er at 3.25–3.38 Å
Volume 105.3 Å³ per formula unit, formation energy -0.303 eV/atom